Crystal structure (computed, ±0.05 eV/atom)

### YZn3P3
Space group P6_3/mmc (No. 194), 14 atoms in the conventional cell
Cell: a = 3.978 Å, c = 19.792 Å
Y ×2 at 0.0000 0.0000 0.5000; neighbours 6 P at 2.83 Å, 6 Zn at 3.43 Å, 6 Y at 3.98 Å
Zn ×2 at 0.6667 0.3333 0.2500; neighbours 3 P at 2.30 Å
Zn ×4 at 0.6667 0.3333 0.6289; neighbours 4 P at 2.40–2.47 Å, 3 Y at 3.43 Å
P ×4 at 0.6667 0.3333 0.0835; neighbours 3 Zn at 2.47 Å, 3 Y at 2.83 Å
P ×2 at 0.6667 0.3333 0.7500; neighbours 5 Zn at 2.30–2.40 Å
Volume 135.6 Å³ per formula unit, formation energy -0.732 eV/atom

* * *

Crystal structure (±0.05 eV per atom)

Yb3P
Space group Pm-3m (No. 221), 4 atoms in the conventional cell
Cell: a = 4.631 Å
Yb ×3 at 0.0000 0.5000 0.5000; neighbours 14 Yb at 3.27–4.63 Å, 4 P at 3.27 Å
P ×1 at 0.0000 0.0000 0.0000; neighbours 12 Yb at 3.27 Å
Volume 99.3 Å³ per formula unit, formation energy -1.57 eV per formula unit
Same arrangement of atoms: Sm3Ga, Pm3Hf, Gd3Zn, Zr3Ga